Crystal structures (computed, machine-learned potential, ±0.7 kcal/mol per atom)

InOF
Space group Fddd (No. 70), 48 atoms in the conventional cell, origin choice 2
Cell: a = 7.022 Å, b = 8.314 Å, c = 10.143 Å
In ×16 at 0.3750 0.6745 0.3750; neighbours 2 F at 2.12 Å, 4 O at 2.14–2.17 Å
O ×16 at 0.3750 0.8750 0.5118; neighbours 4 In at 2.14–2.17 Å
F ×16 at 0.5000 0.5000 0.5000; neighbours 2 In at 2.12 Å
Volume 37.0 Å³ per formula unit, formation energy -160 kcal/mol

---

InPF3
Space group Cm (No. 8), 10 atoms in the conventional cell
Cell: a = 7.729 Å, b = 5.448 Å, c = 4.337 Å, β = 116.31 °
In ×2 at 0.9664 0.5000 0.0886; neighbours 4 F at 2.17–2.78 Å
P ×2 at 0.4736 0.5000 0.0309; neighbours 2 F at 1.61–1.65 Å
F ×2 at 0.2508 0.5000 0.7213; neighbours 1 P at 1.65 Å, 1 In at 2.65 Å
F ×2 at 0.8079 0.5000 0.3951; neighbours 2 In at 2.17–2.70 Å
F ×2 at 0.5659 0.5000 0.7641; neighbours 1 P at 1.61 Å, 1 In at 2.78 Å
Volume 81.9 Å³ per formula unit, formation energy -200 kcal/mol

---

Rb3InF6
Space group Fm-3m (No. 225), 40 atoms in the conventional cell
Cell: a = 9.281 Å
Rb ×8 at 0.2500 0.2500 0.2500; neighbours 12 F at 3.29 Å
Rb ×4 at 0.0000 0.0000 0.0000; neighbours 6 F at 2.59 Å
In ×4 at 0.0000 0.5000 0.0000; neighbours 6 F at 2.05 Å
F ×24 at 0.7213 0.0000 0.0000; neighbours 1 In at 2.05 Å, 5 Rb at 2.59–3.29 Å
Volume 199.9 Å³ per formula unit, formation energy -674 kcal/mol

---

RbIn3F10
Space group Pmma (No. 51), 28 atoms in the conventional cell
Cell: a = 7.957 Å, b = 7.740 Å, c = 6.572 Å
Rb ×2 at 0.2500 0.0000 0.0158; neighbours 14 F at 2.83–3.59 Å
In ×4 at 0.0000 0.7706 0.5000; neighbours 7 F at 2.06–2.15 Å
In ×2 at 0.0000 0.5000 0.0000; neighbours 6 F at 2.05–2.09 Å
F ×8 at 0.9404 0.3017 0.1947; neighbours 2 In at 2.05–2.14 Å, 2 Rb at 3.11–3.59 Å
F ×2 at 0.7500 0.5000 0.9048; neighbours 2 In at 2.09 Å
F ×2 at 0.0000 0.5000 0.5000; neighbours 2 In at 2.09 Å
F ×4 at 0.0273 0.0000 0.6809; neighbours 2 In at 2.15 Å, 2 Rb at 2.83–2.97 Å
F ×4 at 0.2500 0.7834 0.4170; neighbours 2 In at 2.06 Å, 1 Rb at 3.12 Å
Volume 202.4 Å³ per formula unit, formation energy -913 kcal/mol

---

Rb2ScInF6
Space group Fm-3m (No. 225), 40 atoms in the conventional cell
Cell: a = 9.141 Å
Rb ×8 at 0.2500 0.2500 0.2500; neighbours 12 F at 3.24 Å
Sc ×4 at 0.0000 0.5000 0.0000; neighbours 6 F at 2.01 Å
In ×4 at 0.5000 0.5000 0.0000; neighbours 6 F at 2.57 Å
F ×24 at 0.2193 0.5000 0.0000; neighbours 1 Sc at 2.01 Å, 1 In at 2.57 Å, 4 Rb at 3.24 Å
Volume 191.0 Å³ per formula unit, formation energy -748 kcal/mol

---

InZr3F15
Space group R-3c (No. 167), 114 atoms in the conventional cell
Cell: a = 12.052 Å, c = 11.061 Å
Zr ×18 at 0.2361 0.9027 0.5833; neighbours 8 F at 2.08–2.11 Å
In ×6 at 0.0000 0.0000 0.7500; neighbours 6 F at 2.06 Å
F ×18 at 0.9550 0.6217 0.5833; neighbours 2 Zr at 2.10 Å
F ×36 at 0.1593 0.0762 0.3601; neighbours 1 In at 2.06 Å, 1 Zr at 2.11 Å
F ×36 at 0.3850 0.1422 0.2902; neighbours 2 Zr at 2.08 Å
Volume 231.9 Å³ per formula unit, formation energy -1633 kcal/mol

---

K3IrF6
Space group Fm-3m (No. 225), 40 atoms in the conventional cell
Cell: a = 8.845 Å
K ×8 at 0.2500 0.7500 0.7500; neighbours 12 F at 3.13 Å
K ×4 at 0.0000 0.0000 0.0000; neighbours 6 F at 2.42 Å
Ir ×4 at 0.0000 0.5000 0.0000; neighbours 6 F at 2.00 Å
F ×24 at 0.7258 0.0000 0.0000; neighbours 1 Ir at 2.00 Å, 5 K at 2.42–3.13 Å
Volume 173.0 Å³ per formula unit, formation energy -561 kcal/mol

---

K2IrF6
Space group C2/m (No. 12), 18 atoms in the conventional cell
Cell: a = 9.975 Å, b = 5.736 Å, c = 4.532 Å, β = 90.15 °
K ×4 at 0.8326 0.5000 0.2888; neighbours 12 F at 2.75–2.91 Å
Ir ×2 at 0.5000 0.5000 0.0000; neighbours 6 F at 1.93 Å
F ×4 at 0.6645 0.5000 0.7724; neighbours 1 Ir at 1.94 Å, 4 K at 2.76–2.88 Å
F ×8 at 0.9188 0.2453 0.7682; neighbours 1 Ir at 1.93 Å, 4 K at 2.75–2.91 Å
Volume 129.7 Å³ per formula unit, formation energy -486 kcal/mol